Crystal structures (calculated, ±0.07 eV per atom)

Np3Hf
Space group I4/mmm (No. 139), 8 atoms in the conventional cell
Cell: a = 4.495 Å, c = 9.110 Å
Hf ×2 at 0.5000 0.5000 0.5000; neighbours 14 Np at 3.18–4.55 Å
Np ×4 at 0.0000 0.5000 0.2500; neighbours 14 Np at 3.18–4.55 Å, 4 Hf at 3.20 Å
Np ×2 at 0.5000 0.5000 0.0000; neighbours 6 Hf at 3.18–4.55 Å, 12 Np at 3.20–4.50 Å
Volume 92.0 Å³ per formula unit, formation energy 1.08 eV per formula unit

NpHfO3
Space group Pm-3m (No. 221), 5 atoms in the conventional cell
Cell: a = 4.091 Å
Hf ×1 at 0.0000 0.0000 0.0000; neighbours 6 O at 2.05 Å
Np ×1 at 0.5000 0.5000 0.5000; neighbours 12 O at 2.89 Å
O ×3 at 0.0000 0.0000 0.5000; neighbours 2 Hf at 2.05 Å, 4 Np at 2.89 Å
Volume 68.5 Å³ per formula unit, formation energy -15.36 eV per formula unit

HfO2
Space group P4_2/nmc (No. 137), 6 atoms in the conventional cell, origin choice 2
Cell: a = 3.568 Å, c = 5.148 Å
Hf ×2 at 0.7500 0.2500 0.2500; neighbours 8 O at 2.07–2.35 Å
O ×4 at 0.2500 0.2500 0.4538; neighbours 4 Hf at 2.07–2.35 Å
Volume 32.8 Å³ per formula unit, formation energy -11.52 eV per formula unit

HfO2
Space group Fm-3m (No. 225), 12 atoms in the conventional cell
Cell: a = 5.045 Å
Hf ×4 at 0.0000 0.0000 0.0000; neighbours 8 O at 2.18 Å
O ×8 at 0.2500 0.2500 0.7500; neighbours 4 Hf at 2.18 Å
Volume 32.1 Å³ per formula unit, formation energy -11.46 eV per formula unit

* * *

Crystal structures (±3 kJ/mol per atom)

### HfO2
Space group P1 (No. 1), 102 atoms in the conventional cell
Cell: a = 10.209 Å, b = 11.131 Å, c = 11.286 Å, α = 86.79 °, β = 87.48 °, γ = 85.44 °
Hf: neighbours 5 to 9 O at 1.94–2.96 Å
O: neighbours 2 to 5 Hf at 1.94–2.96 Å
Volume 37.5 Å³ per formula unit, formation energy -1055 kJ/mol

### HfO2
Space group P4_2/mnm (No. 136), 6 atoms in the conventional cell
Cell: a = 4.825 Å, c = 3.221 Å
Hf ×2 at 0.0000 0.0000 0.0000; neighbours 6 O at 2.08 Å
O ×4 at 0.1945 0.8055 0.5000; neighbours 3 Hf at 2.08 Å
Volume 37.5 Å³ per formula unit, formation energy -1108 kJ/mol
Same arrangement of atoms: YbBr2, ScS2, IrO2, PbBr2

### HfO2
Space group Pnma (No. 62), 12 atoms in the conventional cell
Cell: a = 5.536 Å, b = 3.294 Å, c = 6.445 Å
Hf ×4 at 0.7538 0.7500 0.8887; neighbours 9 O at 2.12–2.52 Å
O ×4 at 0.9755 0.2500 0.6615; neighbours 5 Hf at 2.17–2.52 Å
O ×4 at 0.8596 0.2500 0.0743; neighbours 4 Hf at 2.12–2.15 Å
Volume 29.4 Å³ per formula unit, formation energy -1095 kJ/mol

### HfO2
Space group P1 (No. 1), 102 atoms in the conventional cell
Cell: a = 10.393 Å, b = 10.888 Å, c = 10.953 Å, α = 84.42 °, β = 86.96 °, γ = 88.65 °
Hf: neighbours 6 to 8 O at 1.89–3.01 Å
O: neighbours 2 to 5 Hf at 1.89–3.01 Å
Volume 36.2 Å³ per formula unit, formation energy -1056 kJ/mol

### HfO2
Space group P2_1/c (No. 14), 12 atoms in the conventional cell
Cell: a = 5.105 Å, b = 5.178 Å, c = 5.268 Å, β = 99.33 °
Hf ×4 at 0.2762 0.4590 0.7077; neighbours 7 O at 2.04–2.24 Å
O ×4 at 0.4480 0.7417 0.9806; neighbours 4 Hf at 2.14–2.24 Å
O ×4 at 0.0726 0.3379 0.3408; neighbours 3 Hf at 2.04–2.13 Å
Volume 34.4 Å³ per formula unit, formation energy -1122 kJ/mol

### HfO2
Space group P1 (No. 1), 102 atoms in the conventional cell
Cell: a = 10.336 Å, b = 10.780 Å, c = 11.712 Å, α = 90.06 °, β = 93.49 °, γ = 94.28 °
Hf: neighbours 5 to 8 O at 1.87–3.00 Å
O: neighbours 2 to 4 Hf at 1.87–3.00 Å
Volume 38.2 Å³ per formula unit, formation energy -1048 kJ/mol